Crystal structures (computed, from a machine-learned potential, ±0.05 eV/atom)

Cu7Si6
Space group P-1 (No. 2), 13 atoms in the conventional cell
Cell: a = 5.494 Å, b = 5.818 Å, c = 6.010 Å, α = 97.16 °, β = 91.14 °, γ = 112.29 °
Cu ×2 at 0.5703 0.7841 0.7728
Cu ×2 at 0.0861 0.6952 0.6661
Cu ×2 at 0.7679 0.5221 0.9990
Cu ×1 at 0.0000 0.0000 0.0000
Si ×2 at 0.2951 0.3758 0.5718
Si ×2 at 0.1513 0.7841 0.2661
Si ×2 at 0.6068 0.8709 0.1926
Volume 175.9 Å³ per formula unit, formation energy 0.126 eV/atom

---

Tc2FeGe
Space group Fm-3m (No. 225), 16 atoms in the conventional cell
Cell: a = 5.983 Å
Fe ×4 at 0.0000 0.0000 0.5000
Tc ×8 at 0.7500 0.7500 0.2500
Ge ×4 at 0.5000 0.0000 0.5000
Volume 53.5 Å³ per formula unit, formation energy -0.110 eV/atom

---

Bi2S3O12
Space group P1 (No. 1), 68 atoms in the conventional cell
Cell: a = 8.547 Å, b = 9.300 Å, c = 12.036 Å, α = 90.87 °, β = 94.89 °, γ = 90.38 °
Bi: neighbours 6 O at 2.21–2.57 Å
S: neighbours 4 O at 1.46–1.51 Å
O: neighbours 1 S at 1.46–1.51 Å, 1 Bi at 2.21–2.57 Å
Volume 238.3 Å³ per formula unit, formation energy -1.464 eV/atom

---

Sr2GaNbO6
Space group Fm-3m (No. 225), 40 atoms in the conventional cell
Cell: a = 7.854 Å
Sr ×8 at 0.7500 0.2500 0.7500
Nb ×4 at 0.0000 0.0000 0.0000
Ga ×4 at 0.5000 0.0000 0.0000
O ×24 at 0.2502 0.0000 0.0000
Volume 121.1 Å³ per formula unit, formation energy -3.051 eV/atom

---

C
Space group P1 (No. 1), 100 atoms in the conventional cell
Cell: a = 10.405 Å, b = 10.464 Å, c = 10.627 Å, α = 90.46 °, β = 95.44 °, γ = 94.05 °
C: neighbours 2 to 4 C at 1.20–1.68 Å
Volume 11.5 Å³ per formula unit, formation energy 1.038 eV/atom

---

Tl2Co3NiSe4
Space group C222 (No. 21), 20 atoms in the conventional cell
Cell: a = 5.390 Å, b = 13.607 Å, c = 5.389 Å
Tl ×4 at 0.7500 0.2500 0.2501
Co ×2 at 0.5000 0.0000 0.5000
Co ×2 at 0.0000 0.5000 0.0000
Co ×2 at 0.0000 0.0000 0.5000
Ni ×2 at 0.5000 0.5000 0.0000
Se ×8 at 0.7479 0.1037 0.7478
Volume 197.6 Å³ per formula unit, formation energy -0.288 eV/atom

Crystal structure

CsMg14Zn
Space group P-6m2 (No. 187), 16 atoms in the conventional cell
Cell: a = 6.511 Å, c = 10.757 Å
Cs ×1 at 0.0000 0.0000 0.5000; neighbours 18 Mg at 3.26–4.57 Å
Mg ×3 at 0.9886 0.4943 0.0000; neighbours 10 Mg at 3.07–3.37 Å, 2 Zn at 3.26 Å
Mg ×3 at 0.0083 0.5041 0.5000; neighbours 10 Mg at 3.17–3.50 Å, 2 Cs at 3.26 Å
Mg ×6 at 0.1673 0.8327 0.2235; neighbours 1 Zn at 3.06 Å, 10 Mg at 3.07–3.50 Å, 1 Cs at 3.52 Å
Mg ×2 at 0.6667 0.3333 0.2579; neighbours 12 Mg at 3.24–3.32 Å, 3 Cs at 4.57 Å
Zn ×1 at 0.0000 0.0000 0.0000; neighbours 12 Mg at 3.06–3.26 Å
Volume 394.9 Å³ per formula unit, formation energy 0.179 eV/atom